Relaxed crystal structures (calculated, from a machine-learned potential, ±1.2 kcal/mol per atom)

NiH4SeO5
Space group P2_1/c (No. 14), 44 atoms in the conventional cell
Cell: a = 6.417 Å, b = 8.671 Å, c = 9.039 Å, β = 125.39 °
Ni ×4 at 0.1683 0.6380 0.5191; neighbours 6 O at 2.00–2.12 Å
H ×4 at 0.0794 0.6303 0.1405; neighbours 1 O at 0.98 Å
H ×4 at 0.3086 0.5743 0.1327; neighbours 1 O at 0.97 Å
H ×4 at 0.5685 0.1476 0.6257; neighbours 1 O at 0.99 Å
H ×4 at 0.3063 0.0170 0.2965; neighbours 1 O at 0.98 Å
Se ×4 at 0.2346 0.1522 0.8363; neighbours 3 O at 1.69–1.71 Å
O ×4 at 0.5408 0.1992 0.0000; neighbours 1 Se at 1.69 Å, 1 Ni at 2.04 Å
O ×4 at 0.8615 0.9071 0.0321; neighbours 1 Se at 1.71 Å, 2 Ni at 2.04–2.08 Å
O ×4 at 0.4092 0.5640 0.7917; neighbours 2 H at 0.98 Å, 1 Ni at 2.11 Å
O ×4 at 0.1583 0.8601 0.5752; neighbours 2 H at 0.97 Å, 1 Ni at 2.00 Å
O ×4 at 0.0915 0.1721 0.2643; neighbours 1 Se at 1.70 Å, 1 Ni at 2.12 Å
Volume 102.5 Å³ per formula unit, formation energy -287 kcal/mol

CdTl2In
Space group Cm (No. 8), 8 atoms in the conventional cell
Cell: a = 11.227 Å, b = 3.334 Å, c = 5.631 Å, β = 104.41 °
Tl ×2 at 0.5051 0.0000 0.6473; neighbours 3 In at 3.25–3.29 Å, 4 Cd at 3.26–3.29 Å, 5 Tl at 3.33–3.47 Å
Tl ×2 at 0.7398 0.0000 0.3465; neighbours 3 Cd at 3.19–3.32 Å, 4 In at 3.26–3.30 Å, 5 Tl at 3.33–3.47 Å
Cd ×2 at 0.4934 0.5000 0.1449; neighbours 2 In at 3.16 Å, 7 Tl at 3.19–3.32 Å, 2 Cd at 3.33 Å
In ×2 at 0.7620 0.5000 0.8613; neighbours 2 Cd at 3.16 Å, 7 Tl at 3.25–3.30 Å, 2 In at 3.33 Å
Volume 102.1 Å³ per formula unit, formation energy 3 kcal/mol

Li2CoMnO4
Space group C2/m (No. 12), 32 atoms in the conventional cell
Cell: a = 18.989 Å, b = 2.857 Å, c = 5.116 Å, β = 95.53 °
Li ×2 at 0.0000 0.0000 0.0000; neighbours 6 O at 2.06 Å
Li ×2 at 0.0000 0.5000 0.5000; neighbours 6 O at 2.13–2.27 Å
Li ×4 at 0.2523 0.5000 0.2567; neighbours 6 O at 2.01–2.24 Å
Mn ×4 at 0.8753 0.5000 0.1276; neighbours 6 O at 1.90–1.94 Å
Co ×4 at 0.3744 0.5000 0.6277; neighbours 6 O at 2.03–2.13 Å
O ×4 at 0.3174 0.0000 0.4150; neighbours 1 Mn at 1.92 Å, 3 Li at 2.01–2.24 Å, 2 Co at 2.04 Å
O ×4 at 0.0690 0.5000 0.1621; neighbours 1 Mn at 1.90 Å, 2 Co at 2.03 Å, 3 Li at 2.06–2.27 Å
O ×4 at 0.3188 0.5000 0.9680; neighbours 2 Mn at 1.92 Å, 3 Li at 2.03–2.21 Å, 1 Co at 2.12 Å
O ×4 at 0.0674 0.0000 0.7077; neighbours 2 Mn at 1.94 Å, 3 Li at 2.06–2.13 Å, 1 Co at 2.13 Å
Volume 69.1 Å³ per formula unit, formation energy -357 kcal/mol